# Mixtures of solids and their lowest-energy products at 0 K (calculated)

Si3N4 + ErN: no products of lower energy found
4 PCl3 + 3 Zr → 4 P + 3 ZrCl4   -17.49 ± 0.4 eV
UTe3 + CuTe: no products of lower energy found
TiCl4 + TbCl3: no products of lower energy found
2 TiF4 + Cd → CdF2 + 2 TiF3   -1.38 ± 0.2 eV
3 TcF4 + 4 La → 3 Tc + 4 LaF3   -40.99 ± 0.4 eV
ErCl3 + BCl3: no products of lower energy found
WO3 + 2 Gd → W + Gd2O3   -10.24 ± 0.12 eV